## Crystal structures of Ba2YBiO6 (computed, machine-learned potential, ±6 kJ/mol)

1) Pn-3, 155.8 Å³ per formula unit, energy above the lowest 0.0 kJ/mol; a = 8.541 Å; origin choice 2
   Ba (0.250, 0.250, 0.250): 12 O at 3.02 Å
   Ba (0.750, 0.750, 0.250): 12 O at 2.85–3.19 Å
   Y (0.000, 0.000, 0.000): 6 O at 2.21 Å
   Bi (0.500, 0.500, 0.500): 6 O at 2.08 Å
   O (0.987, 0.014, 0.258): 1 Bi at 2.08 Å, 1 Y at 2.21 Å, 4 Ba at 2.85–3.19 Å
2) Fm-3m, 156.0 Å³ per formula unit, energy above the lowest 1.0 kJ/mol; a = 8.544 Å
   Ba (0.750, 0.750, 0.750): 12 O at 3.02 Å
   Y (0.500, 0.000, 0.500): 6 O at 2.20 Å
   Bi (0.500, 0.000, 0.000): 6 O at 2.07 Å
   O (0.258, 0.000, 0.000): 1 Bi at 2.07 Å, 1 Y at 2.20 Å, 4 Ba at 3.02 Å

---

## Crystal structures of MgY2Bi2O7 (±7 meV/atom)

A) Cm, 219.4 Å³ per formula unit, relative energy 70 meV/atom; a = 6.994 Å, b = 9.601 Å, c = 6.558 Å, β = 94.9 °
   Y: 6 O at 2.19–2.43 Å
   Mg: 4 O at 1.94–2.09 Å
   Bi: 4 to 5 O at 2.05–2.92 Å
   O: 0 to 1 Mg at 1.94–2.09 Å, 1 to 2 Bi at 2.05–2.92 Å, 0 to 2 Y at 2.19–2.43 Å

B) P1, 181.4 Å³ per formula unit, relative energy 0 meV/atom; a = 5.590 Å, b = 6.237 Å, c = 6.491 Å, α = 107.0 °, β = 109.2 °, γ = 108.6 °
   Y: 6 O at 2.15–2.54 Å
   Mg: 5 O at 1.97–2.22 Å
   Bi: 4 to 5 O at 2.09–2.68 Å
   O: 0 to 2 Bi at 2.09–2.68 Å, 0 to 1 Mg at 1.97–2.22 Å, 0 to 2 Y at 2.15–2.54 Å

---

## Crystal structures of CaY4Bi4O12 (±3 kcal/mol)

a) P1, 356.1 Å³ per formula unit, energy above the lowest 17.1 kcal/mol; a = 6.230 Å, b = 6.977 Å, c = 8.223 Å, α = 86.0 °, β = 88.4 °, γ = 87.6 °
   Ca: 5 O at 2.29–2.49 Å
   Y: 5 to 6 O at 2.13–2.71 Å
   Bi: 2 to 5 O at 2.06–2.89 Å
   O: 1 to 3 Y at 2.13–2.71 Å, 0 to 1 Ca at 2.29–2.49 Å, 1 to 2 Bi at 2.06–2.89 Å
b) P1, 336.5 Å³ per formula unit, energy above the lowest 0.0 kcal/mol; a = 5.826 Å, b = 6.272 Å, c = 9.282 Å, α = 83.4 °, β = 88.2 °, γ = 87.5 °
   Ca: 6 O at 2.29–2.54 Å
   Y: 5 to 7 O at 2.14–3.05 Å
   Bi: 4 to 6 O at 2.09–2.84 Å
   O: 2 Y at 2.14–3.05 Å, 1 to 2 Bi at 2.09–2.84 Å, 0 to 1 Ca at 2.29–2.54 Å
c) Pm, 318.8 Å³ per formula unit, energy above the lowest 49.6 kcal/mol; a = 6.269 Å, b = 7.618 Å, c = 6.733 Å, β = 97.5 °
   Ca: 6 O at 2.34–2.68 Å
   Y: 6 to 8 O at 2.13–2.69 Å
   Bi: 4 to 6 O at 2.10–2.84 Å, 0 to 1 Bi at 2.82 Å
   O: 2 to 3 Y at 2.13–2.69 Å, 1 to 4 Bi at 2.10–2.84 Å, 0 to 1 Ca at 2.34–2.68 Å

---

## Crystal structures of Sr2YBiO6 (±6 kJ/mol)

a) Pn-3, 147.2 Å³ per formula unit, relative energy 0.0 kJ/mol; a = 8.382 Å; origin choice 2
   Sr (0.250, 0.250, 0.250): 12 O at 2.96 Å
   Sr (0.750, 0.750, 0.250): 8 O at 2.52–3.04 Å
   Y (0.000, 0.000, 0.000): 6 O at 2.21 Å
   Bi (0.500, 0.500, 0.500): 6 O at 2.07 Å
   O (0.966, 0.041, 0.258): 1 Bi at 2.07 Å, 1 Y at 2.21 Å, 3 Sr at 2.52–3.04 Å
b) Fm-3m, 150.0 Å³ per formula unit, relative energy 57.7 kJ/mol; a = 8.435 Å
   Sr (0.750, 0.750, 0.250): 12 O at 2.98 Å
   Y (0.500, 0.500, 0.500): 6 O at 2.17 Å
   Bi (0.500, 0.500, 0.000): 6 O at 2.05 Å
   O (0.243, 0.500, 0.500): 1 Bi at 2.05 Å, 1 Y at 2.17 Å, 4 Sr at 2.98 Å